# Bond lengths by coordination number (calculated)

bond	neighbours	average length, median (Å)	average length, middle 80% (Å)	crystals	example
Cr–O	2	2.00	1.99–2.05	4	Pa2Cr2O5
Cr–O	3	1.79	1.75–2.00	10	Na7Cr2O6
Cr–O	4	1.70	1.65–2.03	748	Li2Co2Cr3O12
Cr–O	5	1.98	1.85–2.15	173	Sr2YCr2O7
Cr–O	6	1.98	1.90–2.02	2126	Li24Mn7Cr5O36
Cr–O	8	1.91	1.91–2.08	8	CrN3O8

---

- Cr(IV)–O: neighbours 4, average length, median 1.78 Å, average length, middle 80% 1.75–1.80 Å, crystals 29, example Ba3CrO5
- Mo(IV)–O: neighbours 4, average length, median 1.89 Å, average length, middle 80% 1.87–1.93 Å, crystals 4, example K2Mo2O5
- W(IV)–O: neighbours 4, average length, median 1.91 Å, average length, middle 80% 1.87–1.94 Å, crystals 5, example K2W2O5

---

# Average voltages against Li, lowest structures at 0 K (±0.14 V)

| composition without Li | step | Li per unit of it | voltage against Li metal (V) |
| --- | --- | --- | --- |
| Cr3O8 | Cr3O8 to LiCr3O8 | 0 to 1 | 4.91 |

---

# Lowest-energy products of mixtures of solids, 0 K

30 CrO3 + 30 Bi2O3 = 3 O2 + 2 Cr5O12 + 10 Cr2Bi6O15   -29.27 ± 0.8 eV
SmN + Pm: no products of lower energy found
2 HI + Pd = H2 + PdI2   -0.80 ± 0.3 eV

---

# Crystal structures (±3 kJ/mol per atom)

CrReO4
Space group Cmmm (No. 65), 12 atoms in the conventional cell
Cell: a = 6.388 Å, b = 6.613 Å, c = 2.920 Å
Cr ×2 at 0.5000 0.0000 0.0000; neighbours 6 O at 1.95 Å
Re ×2 at 0.0000 0.0000 0.5000; neighbours 6 O at 1.90–1.99 Å
O ×4 at 0.5000 0.2962 0.0000; neighbours 1 Cr at 1.96 Å, 2 Re at 1.99 Å
O ×4 at 0.2972 0.0000 0.5000; neighbours 1 Re at 1.90 Å, 2 Cr at 1.95 Å
Volume 61.7 Å³ per formula unit, formation energy -1075 kJ/mol

CrReO4
Space group Cmcm (No. 63), 48 atoms in the conventional cell
Cell: a = 5.672 Å, b = 13.340 Å, c = 6.440 Å
Cr ×4 at 0.0000 0.3821 0.2500; neighbours 6 O at 1.94–1.98 Å
Cr ×4 at 0.5000 0.6342 0.7500; neighbours 6 O at 1.92–1.98 Å
Re ×8 at 0.2763 0.6242 0.2500; neighbours 6 O at 1.91–2.00 Å, 1 Re at 2.54 Å
O ×4 at 0.5000 0.7822 0.7500; neighbours 1 Cr at 1.98 Å, 2 Re at 2.00 Å
O ×4 at 0.0000 0.5305 0.2500; neighbours 1 Cr at 1.98 Å, 2 Re at 2.00 Å
O ×4 at 0.0000 0.7632 0.7500; neighbours 1 Cr at 1.94 Å, 2 Re at 1.97 Å
O ×4 at 0.5000 0.5126 0.2500; neighbours 2 Re at 1.96 Å, 1 Cr at 1.96 Å
O ×16 at 0.2551 0.6253 0.9548; neighbours 1 Re at 1.91 Å, 2 Cr at 1.92–1.96 Å
Volume 60.9 Å³ per formula unit, formation energy -1103 kJ/mol

CrRhO3
Space group R3 (No. 146), 15 atoms in the conventional cell
Cell: a = 4.822 Å, c = 7.760 Å
Cr ×3 at 0.3333 0.6667 0.5608; neighbours 6 O at 1.92–2.11 Å
Rh ×3 at 0.3333 0.6667 0.1815; neighbours 6 O at 2.03–2.13 Å
O ×9 at 0.0192 0.6417 0.3638; neighbours 2 Cr at 1.92–2.11 Å, 2 Rh at 2.03–2.13 Å
Volume 52.1 Å³ per formula unit, formation energy -496 kJ/mol
Same arrangement of atoms: FeRhO3

CrSO4
Space group C2/c (No. 15), 24 atoms in the conventional cell
Cell: a = 5.307 Å, b = 7.917 Å, c = 6.929 Å, β = 96.10 °
Cr ×4 at 0.0000 0.0000 0.5000; neighbours 6 O at 2.02–2.50 Å
S ×4 at 0.0000 0.6517 0.7500; neighbours 4 O at 1.46–1.48 Å
O ×8 at 0.2279 0.5420 0.7700; neighbours 1 S at 1.48 Å, 2 Cr at 2.06–2.50 Å
O ×8 at 0.0054 0.7528 0.5747; neighbours 1 S at 1.46 Å, 1 Cr at 2.02 Å
Volume 72.4 Å³ per formula unit, formation energy -1013 kJ/mol

CrSO9
Space group P1 (No. 1), 22 atoms in the conventional cell
Cell: a = 5.165 Å, b = 7.383 Å, c = 9.745 Å, α = 93.49 °, β = 101.68 °, γ = 108.41 °
Cr ×1 at 0.0320 0.0876 0.0580; neighbours 4 O at 1.56–1.80 Å
Cr ×1 at 0.5151 0.0982 0.4906; neighbours 4 O at 1.56–1.80 Å
S ×1 at 0.0364 0.7920 0.2702; neighbours 4 O at 1.41–1.58 Å
S ×1 at 0.9656 0.0809 0.7347; neighbours 4 O at 1.42–1.57 Å
O ×1 at 0.1429 0.9166 0.1535; neighbours 1 S at 1.58 Å, 1 Cr at 1.78 Å
O ×1 at 0.9076 0.9977 0.8724; neighbours 1 S at 1.55 Å, 1 Cr at 1.80 Å
O ×1 at 0.3073 0.8685 0.3903; neighbours 1 S at 1.55 Å, 1 Cr at 1.79 Å
O ×1 at 0.6652 0.0885 0.6724; neighbours 1 S at 1.57 Å, 1 Cr at 1.80 Å
O ×1 at 0.8185 0.8461 0.3088; neighbours 1 S at 1.42 Å
O ×1 at 0.0159 0.9401 0.6482; neighbours 1 S at 1.42 Å
O ×1 at 0.9980 0.5985 0.2237; neighbours 1 S at 1.41 Å
O ×1 at 0.1598 0.2710 0.7681; neighbours 1 S at 1.42 Å
O ×1 at 0.7928 0.1294 0.1165; neighbours 1 Cr at 1.57 Å
O ×1 at 0.2851 0.2801 0.0819; neighbours 1 Cr at 1.56 Å
O ×1 at 0.4409 0.6848 0.9890; neighbours 1 O at 1.21 Å
O ×1 at 0.7604 0.5074 0.8114; neighbours 1 O at 1.21 Å
O ×1 at 0.3320 0.2321 0.4826; neighbours 1 Cr at 1.56 Å
O ×1 at 0.3543 0.6244 0.6143; neighbours 1 O at 1.21 Å
O ×1 at 0.7574 0.1915 0.4165; neighbours 1 Cr at 1.56 Å
O ×1 at 0.1022 0.5658 0.5734; neighbours 1 O at 1.21 Å
O ×1 at 0.3341 0.7735 0.9089; neighbours 1 O at 1.21 Å
O ×1 at 0.7765 0.4254 0.9145; neighbours 1 O at 1.21 Å
Volume 171.1 Å³ per formula unit, formation energy -1080 kJ/mol

Cr2S3O12
Space group R-3 (No. 148), 102 atoms in the conventional cell
Cell: a = 8.090 Å, c = 21.931 Å
Cr ×6 at 0.6667 0.3333 0.9845; neighbours 6 O at 1.95–1.97 Å
Cr ×6 at 0.3333 0.6667 0.8104; neighbours 6 O at 1.95 Å
S ×18 at 0.3310 0.9553 0.9174; neighbours 4 O at 1.46 Å
O ×18 at 0.7541 0.1915 0.7335; neighbours 1 S at 1.46 Å, 1 Cr at 1.97 Å
O ×18 at 0.5026 0.8741 0.7554; neighbours 1 S at 1.46 Å, 1 Cr at 1.96 Å
O ×18 at 0.1280 0.4685 0.8593; neighbours 1 S at 1.46 Å, 1 Cr at 1.95 Å
O ×18 at 0.1925 0.4400 0.9651; neighbours 1 S at 1.47 Å, 1 Cr at 1.95 Å
Volume 207.2 Å³ per formula unit, formation energy -2931 kJ/mol
Same arrangement of atoms: Ni2S3O12, Bi2P3O12, Mn2P3O12, Cu2S3O12

CrSO6
Space group Cc (No. 9), 96 atoms in the conventional cell
Cell: a = 12.188 Å, b = 6.849 Å, c = 14.061 Å, β = 93.23 °
Cr ×4 at 0.5027 0.4129 0.4907; neighbours 6 O at 1.57–2.10 Å
Cr ×4 at 0.7865 0.9240 0.3142; neighbours 6 O at 1.56–2.13 Å
Cr ×4 at 0.9212 0.3135 0.2041; neighbours 6 O at 1.56–2.12 Å
S ×4 at 0.8732 0.5165 0.4061; neighbours 4 O at 1.42–1.51 Å
S ×4 at 0.5498 0.4268 0.2837; neighbours 4 O at 1.42–1.56 Å
S ×4 at 0.6479 0.8996 0.1239; neighbours 4 O at 1.42–1.52 Å
O ×4 at 0.9504 0.6229 0.4714; neighbours 1 S at 1.47 Å, 1 Cr at 2.10 Å
O ×4 at 0.8173 0.3634 0.4515; neighbours 1 S at 1.42 Å
O ×4 at 0.5858 0.3802 0.3895; neighbours 1 S at 1.56 Å, 1 Cr at 1.81 Å
O ×4 at 0.7902 0.6597 0.3630; neighbours 1 S at 1.51 Å, 1 Cr at 1.94 Å
O ×4 at 0.9402 0.4401 0.3284; neighbours 1 S at 1.50 Å, 1 Cr at 1.95 Å
O ×4 at 0.5389 0.6398 0.2826; neighbours 1 S at 1.46 Å, 1 Cr at 2.12 Å
O ×4 at 0.9414 0.8350 0.2655; neighbours 1 S at 1.47 Å, 1 Cr at 2.13 Å
O ×4 at 0.6326 0.3487 0.2280; neighbours 1 S at 1.42 Å
O ×4 at 0.7241 0.8163 0.2032; neighbours 1 S at 1.52 Å, 1 Cr at 1.85 Å
O ×4 at 0.5444 0.9630 0.1695; neighbours 1 S at 1.51 Å, 1 Cr at 1.90 Å
O ×4 at 0.6242 0.7284 0.0641; neighbours 1 S at 1.46 Å, 1 Cr at 2.01 Å
O ×4 at 0.6971 0.0597 0.0789; neighbours 1 S at 1.42 Å
O ×4 at 0.8906 0.9786 0.4296; neighbours 2 Cr at 1.64–2.04 Å
O ×4 at 0.8175 0.1397 0.2693; neighbours 2 Cr at 1.66–2.00 Å
O ×4 at 0.9328 0.1587 0.1165; neighbours 2 Cr at 1.64–2.07 Å
O ×4 at 0.6826 0.9777 0.3691; neighbours 1 Cr at 1.56 Å
O ×4 at 0.8299 0.4573 0.1651; neighbours 1 Cr at 1.56 Å
O ×4 at 0.5438 0.3867 0.0330; neighbours 1 Cr at 1.57 Å
Volume 97.7 Å³ per formula unit, formation energy -1061 kJ/mol

Sr2CrSO3
Space group P2_1/m (No. 11), 14 atoms in the conventional cell
Cell: a = 3.951 Å, b = 4.022 Å, c = 13.311 Å, β = 90.67 °
Sr ×2 at 0.2420 0.7500 0.1349; neighbours 4 O at 2.65–2.81 Å, 5 S at 2.84–3.09 Å
Sr ×2 at 0.2186 0.7500 0.3989; neighbours 9 O at 2.47–3.00 Å
Cr ×2 at 0.7002 0.2500 0.2781; neighbours 5 O at 1.77–2.18 Å, 1 S at 2.42 Å
S ×2 at 0.7483 0.2500 0.0971; neighbours 1 Cr at 2.42 Å, 5 Sr at 2.84–3.09 Å
O ×2 at 0.7212 0.7500 0.2763; neighbours 2 Cr at 2.01 Å, 4 Sr at 2.54–2.81 Å
O ×2 at 0.2525 0.2500 0.2736; neighbours 2 Cr at 1.77–2.18 Å, 4 Sr at 2.62–2.73 Å
O ×2 at 0.7787 0.2500 0.4158; neighbours 1 Cr at 1.86 Å, 5 Sr at 2.47–3.00 Å
Volume 105.7 Å³ per formula unit, formation energy -1688 kJ/mol